# Solid-state reactions, energies at 0 K (computed, machine-learned potential)

GaI3 + ScCl3 ⟶ GaCl3 + ScI3   36 ± 1.3 kcal/mol
3 BaF2 + Sc2Se3 ⟶ 3 BaSe + 2 ScF3   -24 ± 10 kcal/mol
3 BeI2 + Lu2O3 ⟶ 3 BeO + 2 LuI3   -96 ± 5 kcal/mol


3 ZnO + La2Se3 ⟶ 3 ZnSe + La2O3   -158 ± 30 kJ/mol
MgCl2 + BaO ⟶ MgO + BaCl2   -272 ± 8 kJ/mol
ZrI4 + HfTe2 ⟶ ZrTe2 + HfI4   -8 ± 20 kJ/mol
3 CdCl2 + Al2S3 ⟶ 3 CdS + 2 AlCl3   -64 ± 30 kJ/mol
3 K2O + 2 LuI3 ⟶ 6 KI + Lu2O3   -1724 ± 30 kJ/mol
3 Rb2O + 2 LuI3 ⟶ 6 RbI + Lu2O3   -1831 ± 30 kJ/mol
CaCl2 + ZnTe ⟶ CaTe + ZnCl2   133 ± 14 kJ/mol
3 SrCl2 + 2 NdI3 ⟶ 3 SrI2 + 2 NdCl3   -79 ± 12 kJ/mol


Rb2Se + BeBr2 → 2 RbBr + BeSe   -2.74 ± 0.18 eV
ScCl3 + NdN → ScN + NdCl3   -2.01 ± 0.2 eV


3 CsCl + LaI3 = 3 CsI + LaCl3   -28 ± 1.7 kcal/mol
SrTe + BaF2 = SrF2 + BaTe   -8 ± 3 kcal/mol
6 AgCl + Nd2S3 = 3 Ag2S + 2 NdCl3   -55 ± 9 kcal/mol
2 La2Te3 + 3 HfF4 = 4 LaF3 + 3 HfTe2   -41 ± 17 kcal/mol
3 NaF + LaI3 = 3 NaI + LaF3   -46 ± 1.7 kcal/mol
2 NaF + CaI2 = 2 NaI + CaF2   -29 ± 1.2 kcal/mol
BeTe + CdCl2 = BeCl2 + CdTe   -24 ± 3 kcal/mol
BeI2 + CaO = BeO + CaI2   -72 ± 1.9 kcal/mol
Ag2S + BeTe = Ag2Te + BeS   -37 ± 3 kcal/mol
2 RbF + CaO = Rb2O + CaF2   46 ± 2 kcal/mol


Li3N + GaCl3 = 3 LiCl + GaN
Formation energies (kcal/mol): Li3N -40; GaCl3 -125; LiCl -98; GaN -32.
ΔE = 3×(-98) + 1×(-32) − 1×(-40) − 1×(-125) = -161 ± 6 kcal/mol

3 CaO + 2 NdCl3 = 3 CaCl2 + Nd2O3
Formation energies (kcal/mol): CaO -151.8; NdCl3 -248.0; CaCl2 -191.4; Nd2O3 -431.8.
ΔE = 3×(-191.4) + 1×(-431.8) − 3×(-151.8) − 2×(-248.0) ≈ -55 ± 5 kcal/mol

3 K2Se + Mg3N2 = 2 K3N + 3 MgSe
Formation energies (kcal/mol): K2Se -88.6; Mg3N2 -104.6; K3N 44.4; MgSe -70.2.
ΔE = 2×(44.4) + 3×(-70.2) − 3×(-88.6) − 1×(-104.6) ≈ 249 ± 11 kcal/mol

2 LaBr3 + Lu2Te3 = La2Te3 + 2 LuBr3
Formation energies (kcal/mol): LaBr3 -212; Lu2Te3 -182; La2Te3 -211; LuBr3 -184.
ΔE = 1×(-211) + 2×(-184) − 2×(-212) − 1×(-182) = 27 ± 9 kcal/mol


4 LaBr3 + 3 HfS2 → 2 La2S3 + 3 HfBr4   556 ± 60 kJ/mol
2 Li3N + 3 K2S → 3 Li2S + 2 K3N   455 ± 60 kJ/mol
2 Lu2O3 + 3 HfS2 → 2 Lu2S3 + 3 HfO2   -242 ± 40 kJ/mol
3 K2S + Gd2Te3 → 3 K2Te + Gd2S3   -306 ± 40 kJ/mol
6 AgCl + Ca3N2 → 2 Ag3N + 3 CaCl2   -594 ± 60 kJ/mol
3 CsCl + GdBr3 → 3 CsBr + GdCl3   -73 ± 7 kJ/mol
3 Na2O + La2Te3 → 3 Na2Te + La2O3   -632 ± 40 kJ/mol
3 BaCl2 + Al2S3 → 3 BaS + 2 AlCl3   392 ± 30 kJ/mol